Crystal structures (calculated, from a machine-learned potential, ±5 kJ/mol per atom)

Ca2CuCl2O2
Space group I4/mmm (No. 139), 14 atoms in the conventional cell
Cell: a = 3.846 Å, c = 14.915 Å
Ca ×4 at 0.5000 0.5000 0.8957
Cu ×2 at 0.0000 0.0000 0.0000
Cl ×4 at 0.5000 0.5000 0.6831
O ×4 at 0.5000 0.0000 0.0000
Volume 110.3 Å³ per formula unit, formation energy -1610 kJ/mol
Same arrangement of atoms: Sr2CuCl2O2, Sr2CoCl2O2, CuPb2Cl2O2, Sr2CoBr2O2

---

Y3Ga2
Space group I4/mcm (No. 140), 80 atoms in the conventional cell
Cell: a = 11.598 Å, c = 14.838 Å
Y ×8 at 0.5000 0.0000 0.1459
Y ×8 at 0.1694 0.6694 0.0000
Y ×32 at 0.5677 0.7031 0.3634
Ga ×4 at 0.5000 0.5000 0.2500
Ga ×4 at 0.0000 0.0000 0.0000
Ga ×8 at 0.1183 0.6183 0.5000
Ga ×16 at 0.1772 0.6772 0.2007
Volume 124.7 Å³ per formula unit, formation energy -309 kJ/mol
Same arrangement of atoms: Sc3Ga2

---

Cs2GeSe3
Space group C2/m (No. 12), 24 atoms in the conventional cell
Cell: a = 14.134 Å, b = 7.322 Å, c = 10.242 Å, β = 124.33 °
Cs ×4 at 0.4165 0.0000 0.6377
Cs ×4 at 0.1992 0.0000 0.8191
Ge ×4 at 0.3837 0.5000 0.8171
Se ×4 at 0.3918 0.5000 0.5997
Se ×4 at 0.2055 0.5000 0.7735
Se ×4 at 0.5000 0.7430 0.0000
Volume 218.8 Å³ per formula unit, formation energy -625 kJ/mol